Crystal structure (calculated, machine-learned potential, ±0.05 eV per atom)

### Tc3Pd
Space group P6_3/mmc (No. 194), 8 atoms in the conventional cell
Cell: a = 5.476 Å, c = 4.362 Å
Tc ×6 at 0.8404 0.1596 0.7500
Pd ×2 at 0.6667 0.3333 0.2500
Volume 56.6 Å³ per formula unit, formation energy -0.41 eV per formula unit

Crystal structures (±0.05 eV/atom)

### Na6MgGe7P12O48
Space group P1 (No. 1), 222 atoms in the conventional cell
Cell: a = 8.257 Å, b = 14.299 Å, c = 21.408 Å, α = 89.91 °, β = 89.96 °, γ = 89.97 °
Na: neighbours 6 to 8 O at 2.20–3.04 Å
Mg: neighbours 6 O at 1.93–2.19 Å
Ge: neighbours 6 O at 1.81–1.92 Å
P: neighbours 4 O at 1.49–1.57 Å
O: neighbours 1 P at 1.49–1.57 Å, 0 to 1 Ge at 1.81–1.92 Å, 0 to 3 Na at 2.20–3.04 Å, 0 to 1 Mg at 1.93–2.19 Å
Volume 842.5 Å³ per formula unit, formation energy -2.400 eV/atom

### BaYSi4N7
Space group P6_3mc (No. 186), 26 atoms in the conventional cell
Cell: a = 6.039 Å, c = 9.826 Å
Ba ×2 at 0.6667 0.3333 0.8632; neighbours 12 N at 2.98–3.06 Å
Y ×2 at 0.6667 0.3333 0.2364; neighbours 6 N at 2.31 Å
Si ×6 at 0.6521 0.8260 0.0463; neighbours 4 N at 1.71–1.97 Å
Si ×2 at 0.0000 0.0000 0.3142; neighbours 4 N at 1.70–1.88 Å
N ×2 at 0.0000 0.0000 0.1230; neighbours 4 Si at 1.88–1.97 Å
N ×6 at 0.3053 0.1526 0.3738; neighbours 2 Si at 1.70 Å, 1 Y at 2.32 Å, 2 Ba at 3.02 Å
N ×6 at 0.4877 0.5123 0.0989; neighbours 2 Si at 1.72 Å, 1 Y at 2.31 Å, 2 Ba at 2.98–3.06 Å
Volume 155.2 Å³ per formula unit, formation energy -1.442 eV/atom

### Ag3Ni2O4
Space group P6_3/mmc (No. 194), 18 atoms in the conventional cell
Cell: a = 2.911 Å, c = 28.087 Å
Ni ×4 at 0.3333 0.6667 0.6417; neighbours 6 O at 1.94–1.97 Å
Ag ×4 at 0.3333 0.6667 0.4599; neighbours 3 O at 2.48 Å
Ag ×2 at 0.3333 0.6667 0.2500; neighbours 2 O at 2.07 Å
O ×4 at 0.3333 0.6667 0.3236; neighbours 3 Ni at 1.94 Å, 1 Ag at 2.07 Å
O ×4 at 0.0000 0.0000 0.6050; neighbours 3 Ni at 1.97 Å, 3 Ag at 2.48 Å
Volume 103.0 Å³ per formula unit, formation energy -0.658 eV/atom

### K2Ca5S6O25
Space group P-1 (No. 2), 76 atoms in the conventional cell
Cell: a = 6.841 Å, b = 9.313 Å, c = 16.989 Å, α = 81.02 °, β = 78.47 °, γ = 68.48 °
K ×2 at 0.0389 0.0515 0.0874; neighbours 10 O at 2.74–3.50 Å
K ×2 at 0.1746 0.4446 0.4142; neighbours 10 O at 2.75–3.35 Å
Ca ×2 at 0.2693 0.8135 0.4820; neighbours 9 O at 2.39–2.67 Å
Ca ×2 at 0.5641 0.6868 0.0182; neighbours 9 O at 2.39–2.67 Å
Ca ×2 at 0.0969 0.3604 0.2071; neighbours 8 O at 2.35–2.61 Å
Ca ×2 at 0.6621 0.1404 0.2929; neighbours 8 O at 2.35–2.57 Å
Ca ×2 at 0.6145 0.7503 0.2498; neighbours 9 O at 2.35–3.10 Å
S ×2 at 0.0463 0.6488 0.0863; neighbours 4 O at 1.46–1.49 Å
S ×2 at 0.7805 0.8521 0.4136; neighbours 4 O at 1.46–1.49 Å
S ×2 at 0.6725 0.4671 0.3824; neighbours 4 O at 1.46–1.48 Å
S ×2 at 0.5238 0.0326 0.1174; neighbours 4 O at 1.46–1.48 Å
S ×2 at 0.1756 0.0789 0.3430; neighbours 4 O at 1.46–1.49 Å
S ×2 at 0.6015 0.4190 0.1559; neighbours 4 O at 1.46–1.48 Å
O ×2 at 0.9983 0.7696 0.4298; neighbours 1 S at 1.46 Å, 1 Ca at 2.39 Å, 2 K at 2.85–3.35 Å
O ×2 at 0.1964 0.7322 0.0709; neighbours 1 S at 1.46 Å, 1 Ca at 2.40 Å, 2 K at 2.81–3.40 Å
O ×2 at 0.3316 0.9221 0.3355; neighbours 1 S at 1.47 Å, 2 Ca at 2.40–2.55 Å
O ×2 at 0.5899 0.5764 0.1643; neighbours 1 S at 1.47 Å, 2 Ca at 2.41–2.55 Å
O ×2 at 0.9531 0.6488 0.1733; neighbours 1 S at 1.49 Å, 2 Ca at 2.35–2.51 Å
O ×2 at 0.7760 0.8522 0.3263; neighbours 1 S at 1.49 Å, 2 Ca at 2.35–2.51 Å
O ×2 at 0.8809 0.7226 0.0354; neighbours 1 S at 1.46 Å, 1 Ca at 2.39 Å, 1 K at 2.85 Å
O ×2 at 0.6388 0.7772 0.4639; neighbours 1 S at 1.46 Å, 1 Ca at 2.39 Å, 1 K at 2.82 Å
O ×2 at 0.1531 0.4828 0.0728; neighbours 1 S at 1.48 Å, 2 Ca at 2.41–2.44 Å
O ×2 at 0.7058 0.0180 0.4274; neighbours 1 S at 1.48 Å, 2 Ca at 2.41–2.43 Å
O ×2 at 0.0234 0.1170 0.2862; neighbours 1 S at 1.47 Å, 2 Ca at 2.38–2.61 Å, 1 K at 3.50 Å
O ×2 at 0.4324 0.3785 0.2124; neighbours 1 S at 1.47 Å, 2 Ca at 2.38–2.57 Å
O ×2 at 0.0715 0.0867 0.4271; neighbours 1 S at 1.46 Å, 2 Ca at 2.47–2.53 Å
O ×2 at 0.5884 0.4126 0.0718; neighbours 1 S at 1.46 Å, 2 Ca at 2.46–2.53 Å
O ×2 at 0.8392 0.4822 0.3145; neighbours 1 S at 1.48 Å, 2 Ca at 2.37–2.61 Å, 1 K at 3.01 Å
O ×2 at 0.6396 0.0167 0.1851; neighbours 1 S at 1.48 Å, 2 Ca at 2.37–2.60 Å, 1 K at 3.00 Å
O ×2 at 0.3248 0.1685 0.1226; neighbours 1 S at 1.48 Å, 2 Ca at 2.35–2.67 Å, 1 K at 2.76 Å
O ×2 at 0.6129 0.3317 0.3774; neighbours 1 S at 1.48 Å, 2 Ca at 2.35–2.67 Å, 1 K at 2.76 Å
O ×2 at 0.8052 0.3041 0.1772; neighbours 1 S at 1.48 Å, 2 Ca at 2.40–2.56 Å, 1 K at 2.79 Å
O ×2 at 0.2840 0.1950 0.3213; neighbours 1 S at 1.49 Å, 2 Ca at 2.41–2.53 Å, 1 K at 2.80 Å
O ×2 at 0.7526 0.4416 0.4590; neighbours 1 S at 1.46 Å, 1 Ca at 2.48 Å, 2 K at 2.75–2.84 Å
O ×2 at 0.6544 0.0576 0.0408; neighbours 1 S at 1.46 Å, 1 Ca at 2.48 Å, 2 K at 2.74–2.87 Å
O ×2 at 0.4717 0.8908 0.1241; neighbours 1 S at 1.47 Å, 2 Ca at 2.50–2.64 Å, 1 K at 2.93 Å
O ×2 at 0.4861 0.6096 0.3761; neighbours 1 S at 1.47 Å, 2 Ca at 2.51–2.64 Å, 1 K at 2.98 Å
O ×2 at 0.1974 0.6768 0.2763; neighbours 1 K at 2.95 Å, 1 Ca at 3.10 Å
Volume 491.3 Å³ per formula unit, formation energy -2.313 eV/atom

### Pb2Mo15Se19
Space group C2/c (No. 15), 144 atoms in the conventional cell
Cell: a = 16.844 Å, b = 9.516 Å, c = 20.063 Å, β = 105.86 °
Mo ×8 at 0.3142 0.8156 0.9395; neighbours 5 Se at 2.51–2.60 Å, 4 Mo at 2.64–2.78 Å
Mo ×8 at 0.6559 0.3451 0.9406; neighbours 5 Se at 2.52–2.61 Å, 4 Mo at 2.62–2.78 Å
Mo ×8 at 0.7211 0.0945 0.9427; neighbours 5 Se at 2.57–2.62 Å, 4 Mo at 2.62–2.73 Å
Mo ×8 at 0.6138 0.3374 0.3663; neighbours 5 Se at 2.52–2.68 Å, 4 Mo at 2.64–2.76 Å
Mo ×8 at 0.4568 0.3209 0.3665; neighbours 5 Se at 2.52–2.68 Å, 4 Mo at 2.64–2.77 Å
Mo ×8 at 0.5431 0.0892 0.3662; neighbours 5 Se at 2.52–2.68 Å, 4 Mo at 2.64–2.76 Å
Mo ×8 at 0.5793 0.1681 0.2499; neighbours 4 Se at 2.53–2.59 Å, 6 Mo at 2.67–2.76 Å
Mo ×4 at 0.5000 0.4121 0.2500; neighbours 4 Se at 2.54–2.59 Å, 6 Mo at 2.68–2.77 Å
Pb ×8 at 0.6280 0.2567 0.6213; neighbours 7 Se at 2.92–3.49 Å
Se ×8 at 0.2537 0.0615 0.9487; neighbours 4 Mo at 2.57–2.66 Å, 1 Pb at 3.30 Å
Se ×8 at 0.5704 0.1279 0.9527; neighbours 4 Mo at 2.54–2.66 Å, 1 Pb at 3.49 Å
Se ×8 at 0.3764 0.5644 0.9499; neighbours 4 Mo at 2.55–2.66 Å, 1 Pb at 3.25 Å
Se ×8 at 0.6976 0.1157 0.3556; neighbours 4 Mo at 2.53–2.68 Å, 1 Pb at 3.09 Å
Se ×8 at 0.5186 0.5653 0.3566; neighbours 4 Mo at 2.54–2.67 Å, 1 Pb at 3.12 Å
Se ×8 at 0.3883 0.0649 0.3563; neighbours 4 Mo at 2.54–2.68 Å, 1 Pb at 3.12 Å
Se ×8 at 0.3466 0.4061 0.2504; neighbours 4 Mo at 2.59–2.68 Å
Se ×4 at 0.5000 0.9360 0.2500; neighbours 4 Mo at 2.58–2.68 Å
Se ×8 at 0.6963 0.2571 0.8361; neighbours 3 Mo at 2.51–2.58 Å
Se ×8 at 0.5719 0.2490 0.4704; neighbours 3 Mo at 2.52 Å, 1 Pb at 2.92 Å
Volume 773.3 Å³ per formula unit, formation energy -0.548 eV/atom

### SrCoEuYO6
Space group F-43m (No. 216), 40 atoms in the conventional cell
Cell: a = 7.926 Å
Sr ×4 at 0.0000 0.5000 0.0000; neighbours 12 O at 2.81 Å
Eu ×4 at 0.0000 0.0000 0.0000; neighbours 12 O at 2.81 Å
Y ×4 at 0.7500 0.2500 0.7500; neighbours 6 O at 2.13 Å
Co ×4 at 0.7500 0.2500 0.2500; neighbours 6 O at 1.83 Å
O ×24 at 0.9814 0.2500 0.2500; neighbours 1 Co at 1.83 Å, 1 Y at 2.13 Å, 2 Eu at 2.81 Å, 2 Sr at 2.81 Å
Volume 124.5 Å³ per formula unit, formation energy -2.623 eV/atom

### Li6V3P8O29
Space group Cc (No. 9), 184 atoms in the conventional cell
Cell: a = 16.602 Å, b = 9.566 Å, c = 13.834 Å, β = 91.56 °
Li ×4 at 0.1571 0.9238 0.0693; neighbours 4 O at 1.90–2.11 Å
Li ×4 at 0.3842 0.7129 0.5553; neighbours 4 O at 1.92–2.12 Å
Li ×4 at 0.4454 0.8013 0.0491; neighbours 5 O at 1.98–2.43 Å
Li ×4 at 0.0524 0.2722 0.4442; neighbours 4 O at 1.94–2.06 Å
Li ×4 at 0.3290 0.4142 0.4474; neighbours 4 O at 1.95–2.12 Å
Li ×4 at 0.4887 0.5373 0.0021; neighbours 4 O at 1.90–2.20 Å
V ×4 at 0.4973 0.9326 0.2581; neighbours 6 O at 1.77–2.01 Å
V ×4 at 0.2190 0.2283 0.7576; neighbours 6 O at 1.80–2.00 Å
V ×4 at 0.2760 0.2693 0.2322; neighbours 6 O at 1.78–2.04 Å
P ×4 at 0.1611 0.9335 0.8462; neighbours 4 O at 1.49–1.58 Å
P ×4 at 0.3921 0.6831 0.3450; neighbours 4 O at 1.50–1.59 Å
P ×4 at 0.3345 0.9819 0.1331; neighbours 4 O at 1.48–1.59 Å
P ×4 at 0.4512 0.7651 0.8413; neighbours 4 O at 1.49–1.60 Å
P ×4 at 0.0419 0.2752 0.6622; neighbours 4 O at 1.50–1.58 Å
P ×4 at 0.1001 0.1765 0.1603; neighbours 4 O at 1.49–1.60 Å
P ×4 at 0.1757 0.4858 0.3588; neighbours 4 O at 1.47–1.56 Å
P ×4 at 0.3445 0.4345 0.6558; neighbours 4 O at 1.50–1.60 Å
O ×4 at 0.0784 0.9334 0.5882; neighbours 1 P at 1.49 Å, 2 Li at 1.90 Å
O ×4 at 0.1755 0.9115 0.3423; neighbours 1 P at 1.50 Å, 1 V at 1.93 Å
O ×4 at 0.2392 0.8567 0.8209; neighbours 1 P at 1.54 Å, 1 V at 1.84 Å
O ×4 at 0.2545 0.9252 0.1705; neighbours 1 P at 1.54 Å, 1 V at 2.00 Å, 1 Li at 2.11 Å
O ×4 at 0.3144 0.7683 0.3344; neighbours 1 P at 1.53 Å, 1 V at 1.88 Å
O ×4 at 0.3900 0.6212 0.0720; neighbours 1 P at 1.50 Å, 3 Li at 1.98–2.09 Å
O ×4 at 0.3656 0.7089 0.8289; neighbours 1 P at 1.52 Å, 1 V at 1.98 Å, 1 Li at 2.12 Å
O ×4 at 0.3396 0.8597 0.6555; neighbours 1 P at 1.55 Å, 1 V at 1.96 Å, 1 Li at 2.12 Å
O ×4 at 0.3537 0.9452 0.0324; neighbours 1 P at 1.48 Å, 1 Li at 2.06 Å
O ×4 at 0.4030 0.9095 0.1979; neighbours 1 P at 1.59 Å, 1 V at 1.77 Å, 1 Li at 2.43 Å
O ×4 at 0.4647 0.7796 0.3483; neighbours 1 P at 1.52 Å, 1 Li at 1.94 Å, 1 V at 2.01 Å
O ×4 at 0.4974 0.7054 0.7498; neighbours 2 P at 1.58–1.60 Å
O ×4 at 0.4985 0.7405 0.5690; neighbours 1 P at 1.50 Å, 2 Li at 1.92–1.99 Å
O ×4 at 0.4893 0.7111 0.9323; neighbours 1 P at 1.49 Å, 2 Li at 1.92–1.99 Å
O ×4 at 0.4556 0.9242 0.8364; neighbours 1 P at 1.53 Å, 1 V at 1.89 Å
O ×4 at 0.0394 0.2956 0.1626; neighbours 1 P at 1.52 Å, 1 V at 2.00 Å, 1 Li at 2.18 Å
O ×4 at 0.0959 0.1067 0.2650; neighbours 2 P at 1.58 Å
O ×4 at 0.1277 0.1178 0.4389; neighbours 1 P at 1.49 Å, 2 Li at 1.90–1.94 Å
O ×4 at 0.1264 0.2159 0.6640; neighbours 1 P at 1.51 Å, 1 Li at 1.95 Å, 1 V at 1.99 Å
O ×4 at 0.0441 0.4335 0.6802; neighbours 1 P at 1.53 Å, 1 V at 1.86 Å
O ×4 at 0.0924 0.4177 0.3473; neighbours 1 P at 1.53 Å, 1 V at 1.98 Å, 1 Li at 2.06 Å
O ×4 at 0.1666 0.3585 0.8257; neighbours 1 P at 1.56 Å, 1 V at 1.80 Å
O ×4 at 0.1863 0.2292 0.1484; neighbours 1 P at 1.53 Å, 1 V at 1.90 Å
O ×4 at 0.2160 0.5323 0.9543; neighbours 1 P at 1.47 Å, 1 Li at 1.95 Å
O ×4 at 0.2665 0.3550 0.6709; neighbours 1 P at 1.52 Å, 1 V at 1.89 Å
O ×4 at 0.2301 0.4216 0.2799; neighbours 1 P at 1.56 Å, 1 V at 1.78 Å
O ×4 at 0.3314 0.4088 0.1449; neighbours 1 P at 1.52 Å, 1 Li at 1.93 Å, 1 V at 2.04 Å
O ×4 at 0.3932 0.4093 0.9327; neighbours 1 P at 1.50 Å, 3 Li at 2.01–2.20 Å
O ×4 at 0.3992 0.4134 0.7519; neighbours 2 P at 1.59 Å
Volume 549.1 Å³ per formula unit, formation energy -2.533 eV/atom

### Sr4Al14O25
Space group Pmma (No. 51), 86 atoms in the conventional cell
Cell: a = 24.677 Å, b = 8.454 Å, c = 4.866 Å
Sr ×4 at 0.3795 0.0000 0.1117; neighbours 9 O at 2.44–3.35 Å
Sr ×4 at 0.3620 0.5000 0.0355; neighbours 10 O at 2.59–3.00 Å
Al ×2 at 0.5000 0.5000 0.0000; neighbours 6 O at 1.89–2.00 Å
Al ×2 at 0.5000 0.0000 0.5000; neighbours 6 O at 1.86–1.92 Å
Al ×4 at 0.5000 0.8324 0.0000; neighbours 6 O at 1.90–1.93 Å
Al ×4 at 0.2500 0.2963 0.1298; neighbours 4 O at 1.73–1.77 Å
Al ×8 at 0.5662 0.6780 0.4930; neighbours 4 O at 1.74–1.79 Å
Al ×8 at 0.6854 0.8053 0.3737; neighbours 4 O at 1.73–1.78 Å
O ×2 at 0.2500 0.5000 0.1082; neighbours 2 Al at 1.73 Å, 2 Sr at 2.79 Å
O ×8 at 0.5430 0.6629 0.1515; neighbours 3 Al at 1.76–1.93 Å, 1 Sr at 2.87 Å
O ×4 at 0.3344 0.0000 0.5773; neighbours 2 Al at 1.73 Å, 2 Sr at 2.52–2.83 Å
O ×4 at 0.4503 0.5000 0.3250; neighbours 3 Al at 1.79–2.00 Å, 1 Sr at 2.59 Å
O ×4 at 0.4611 0.0000 0.8286; neighbours 3 Al at 1.86–1.90 Å, 1 Sr at 2.44 Å
O ×4 at 0.2500 0.2321 0.4769; neighbours 3 Al at 1.77 Å
O ×8 at 0.6902 0.7726 0.0197; neighbours 2 Al at 1.75 Å, 2 Sr at 2.65 Å
O ×8 at 0.6370 0.6762 0.4990; neighbours 2 Al at 1.73–1.75 Å, 3 Sr at 2.71–3.35 Å
O ×8 at 0.9570 0.8407 0.6770; neighbours 3 Al at 1.74–1.92 Å, 1 Sr at 2.56 Å
Volume 507.6 Å³ per formula unit, formation energy -3.492 eV/atom